Crystal structures (calculated, ±0.03 eV/atom)

### BaEuInNbO6
Space group F-43m (No. 216), 40 atoms in the conventional cell
Cell: a = 8.188 Å
Ba ×4 at 0.2500 0.7500 0.2500; neighbours 12 O at 2.90 Å
Eu ×4 at 0.7500 0.7500 0.2500; neighbours 12 O at 2.90 Å
Nb ×4 at 0.0000 0.0000 0.0000; neighbours 6 O at 1.97 Å
In ×4 at 0.0000 0.0000 0.5000; neighbours 6 O at 2.12 Å
O ×24 at 0.7592 0.0000 0.0000; neighbours 1 Nb at 1.97 Å, 1 In at 2.12 Å, 2 Ba at 2.90 Å, 2 Eu at 2.90 Å
Volume 137.3 Å³ per formula unit, formation energy -2.922 eV/atom
Same arrangement of atoms: NaSrYWO6, NaBaCeSbO6, KPrGdGeO6, NaBaBiWO6

### BaEuInWO6
Space group P1 (No. 1), 10 atoms in the conventional cell
Cell: a = 5.724 Å, b = 5.735 Å, c = 5.738 Å, α = 119.15 °, β = 119.17 °, γ = 91.21 °
Ba ×1 at 0.2492 0.7476 0.4969; neighbours 12 O at 2.68–3.14 Å
Eu ×1 at 0.7490 0.2628 0.5088; neighbours 12 O at 2.60–3.22 Å
In ×1 at 0.9988 0.9996 0.0002; neighbours 6 O at 2.13–2.16 Å
W ×1 at 0.5000 0.4995 0.9992; neighbours 6 O at 1.90–2.02 Å
O ×1 at 0.2126 0.6981 0.9800; neighbours 1 W at 2.01 Å, 1 In at 2.13 Å, 2 Eu at 2.60–3.17 Å, 2 Ba at 2.74–3.02 Å
O ×1 at 0.7685 0.2838 0.9822; neighbours 1 W at 2.00 Å, 1 In at 2.13 Å, 2 Eu at 2.61–3.14 Å, 2 Ba at 2.74–3.04 Å
O ×1 at 0.7273 0.7998 0.0584; neighbours 1 W at 1.92 Å, 1 In at 2.16 Å, 2 Eu at 2.60–3.22 Å, 2 Ba at 2.90–2.96 Å
O ×1 at 0.2786 0.2227 0.9714; neighbours 1 W at 1.90 Å, 1 In at 2.15 Å, 2 Ba at 2.68–3.14 Å, 2 Eu at 2.83–3.01 Å
O ×1 at 0.7255 0.7094 0.4864; neighbours 1 W at 2.02 Å, 1 In at 2.13 Å, 2 Eu at 2.63–3.11 Å, 2 Ba at 2.77–2.97 Å
O ×1 at 0.2904 0.2767 0.5162; neighbours 1 W at 2.00 Å, 1 In at 2.14 Å, 2 Eu at 2.65–3.08 Å, 2 Ba at 2.77–2.98 Å
Volume 135.2 Å³ per formula unit, formation energy -2.613 eV/atom

### KBaEuWO6
Space group P4_2/mmc (No. 131), 20 atoms in the conventional cell
Cell: a = 5.929 Å, c = 8.392 Å
K ×2 at 0.0000 0.0000 0.2500; neighbours 12 O at 2.97–3.01 Å
Ba ×2 at 0.5000 0.5000 0.7500; neighbours 12 O at 2.93–2.97 Å
Eu ×2 at 0.5000 0.0000 0.5000; neighbours 6 O at 2.27 Å
W ×2 at 0.5000 0.0000 0.0000; neighbours 6 O at 1.92 Å
O ×8 at 0.2770 0.7647 0.0000; neighbours 1 W at 1.92 Å, 1 Eu at 2.27 Å, 2 Ba at 2.93 Å, 2 K at 3.01 Å
O ×4 at 0.5000 0.0000 0.7713; neighbours 1 W at 1.92 Å, 1 Eu at 2.28 Å, 2 Ba at 2.97 Å, 2 K at 2.97 Å
Volume 147.5 Å³ per formula unit, formation energy -2.855 eV/atom
Same arrangement of atoms: KSrPrMnO6, KBaLaSeO6, BaSrCoPrO6, KBaPrBiO6

### KBaEuWO6
Space group F-43m (No. 216), 40 atoms in the conventional cell
Cell: a = 8.383 Å
K ×4 at 0.7500 0.7500 0.2500; neighbours 12 O at 2.97 Å
Ba ×4 at 0.7500 0.7500 0.7500; neighbours 12 O at 2.97 Å
Eu ×4 at 0.5000 0.5000 0.0000; neighbours 6 O at 2.27 Å
W ×4 at 0.5000 0.0000 0.0000; neighbours 6 O at 1.92 Å
O ×24 at 0.7710 0.5000 0.0000; neighbours 1 W at 1.92 Å, 1 Eu at 2.27 Å, 2 K at 2.97 Å, 2 Ba at 2.97 Å
Volume 147.3 Å³ per formula unit, formation energy -2.851 eV/atom
Same arrangement of atoms: SrInHfNbO6, SrZrSnVO6, KCaDySeO6, SrLaFeBiO6

### BaLaEuSbO6
Space group P-1 (No. 2), 20 atoms in the conventional cell
Cell: a = 6.012 Å, b = 6.026 Å, c = 8.503 Å, α = 89.55 °, β = 89.34 °, γ = 89.84 °
Ba ×2 at 0.4950 0.4774 0.2494; neighbours 11 O at 2.68–3.56 Å
La ×1 at 0.0000 0.5000 0.0000; neighbours 6 O at 2.36–2.37 Å
La ×1 at 0.5000 0.0000 0.5000; neighbours 6 O at 2.35–2.38 Å
Eu ×2 at 0.0102 0.9679 0.2529; neighbours 8 O at 2.55–3.20 Å
Sb ×1 at 0.5000 0.0000 0.0000; neighbours 6 O at 1.98–2.00 Å
Sb ×1 at 0.0000 0.5000 0.5000; neighbours 6 O at 1.98–2.00 Å
O ×2 at 0.7551 0.8008 0.9480; neighbours 1 Sb at 1.99 Å, 1 La at 2.37 Å, 2 Eu at 2.60–3.20 Å, 2 Ba at 2.83–3.56 Å
O ×2 at 0.7377 0.3046 0.5286; neighbours 1 Sb at 1.98 Å, 1 La at 2.35 Å, 2 Ba at 2.69–2.98 Å, 1 Eu at 2.91 Å
O ×2 at 0.7002 0.2562 0.9617; neighbours 1 Sb at 1.98 Å, 1 La at 2.36 Å, 2 Ba at 2.68–3.04 Å, 1 Eu at 2.85 Å
O ×2 at 0.8147 0.7683 0.5475; neighbours 1 Sb at 2.00 Å, 1 La at 2.38 Å, 2 Eu at 2.57–3.00 Å, 1 Ba at 2.92 Å
O ×2 at 0.5894 0.9978 0.2261; neighbours 1 Sb at 2.00 Å, 1 La at 2.38 Å, 1 Eu at 2.55 Å, 2 Ba at 2.95–3.19 Å
O ×2 at 0.9366 0.5410 0.2730; neighbours 1 Sb at 1.99 Å, 1 La at 2.36 Å, 1 Eu at 2.61 Å, 2 Ba at 2.69–3.38 Å
Volume 154.0 Å³ per formula unit, formation energy -2.921 eV/atom

### BaLaEuSbO6
Space group F-43m (No. 216), 40 atoms in the conventional cell
Cell: a = 8.569 Å
Ba ×4 at 0.2500 0.2500 0.7500; neighbours 12 O at 3.03 Å
La ×4 at 0.5000 0.0000 0.5000; neighbours 6 O at 2.32 Å
Eu ×4 at 0.2500 0.2500 0.2500; neighbours 12 O at 3.03 Å
Sb ×4 at 0.0000 0.0000 0.5000; neighbours 6 O at 1.97 Å
O ×24 at 0.2703 0.5000 0.5000; neighbours 1 Sb at 1.97 Å, 1 La at 2.32 Å, 2 Eu at 3.03 Å, 2 Ba at 3.03 Å
Volume 157.3 Å³ per formula unit, formation energy -2.869 eV/atom
Same arrangement of atoms: SrNdZrTiO6, SrSmCrSnO6, NaPrHfTiO6, KPrInSbO6

* * *

Crystal structures (±0.7 kcal/mol per atom)

### BaLaEuWO6
Space group F-43m (No. 216), 40 atoms in the conventional cell
Cell: a = 8.556 Å
Ba ×4; neighbours 12 O at 3.03 Å
La ×4; neighbours 6 O at 2.33 Å
Eu ×4; neighbours 12 O at 3.03 Å
W ×4; neighbours 6 O at 1.95 Å
O ×24; neighbours 1 W at 1.95 Å, 1 La at 2.33 Å, 2 Eu at 3.03 Å, 2 Ba at 3.03 Å
Volume 156.6 Å³ per formula unit, formation energy -679 kcal/mol

---

### BaLaEuWO6
Space group P4_2 (No. 77), 40 atoms in the conventional cell
Cell: a = 8.516 Å, c = 8.425 Å
Ba ×2; neighbours 10 O at 2.76–3.10 Å
Ba ×2; neighbours 10 O at 2.66–3.11 Å
La ×4; neighbours 6 O at 2.34–2.48 Å
Eu ×2; neighbours 8 O at 2.48–3.03 Å
Eu ×2; neighbours 8 O at 2.48–3.02 Å
W ×4; neighbours 6 O at 1.92–2.03 Å
O ×4; neighbours 1 W at 1.99 Å, 1 La at 2.34 Å, 1 Eu at 2.48 Å, 1 Ba at 2.78 Å
O ×4; neighbours 1 W at 2.01 Å, 1 La at 2.37 Å, 2 Ba at 2.76–2.89 Å, 2 Eu at 3.02 Å
O ×4; neighbours 1 W at 1.92 Å, 1 La at 2.48 Å, 1 Eu at 2.60 Å, 2 Ba at 3.03–3.11 Å
O ×4; neighbours 1 W at 1.97 Å, 1 La at 2.34 Å, 1 Eu at 2.48 Å, 2 Ba at 3.05–3.10 Å
O ×4; neighbours 1 W at 2.03 Å, 1 La at 2.42 Å, 2 Eu at 2.51–2.67 Å, 1 Ba at 2.89 Å
O ×4; neighbours 1 W at 1.98 Å, 1 La at 2.34 Å, 2 Ba at 2.66–2.89 Å, 1 Eu at 3.03 Å
Volume 152.7 Å³ per formula unit, formation energy -694 kcal/mol

---

### BaZnLaEuO5
Space group Fmmm (No. 69), 72 atoms in the conventional cell
Cell: a = 9.476 Å, b = 9.633 Å, c = 11.491 Å
Ba ×8; neighbours 10 O at 2.87–2.93 Å
La ×8; neighbours 8 O at 2.33–2.66 Å
Eu ×8; neighbours 8 O at 2.26–2.61 Å
Zn ×8; neighbours 4 O at 1.94–1.96 Å
O ×16; neighbours 1 Zn at 1.96 Å, 1 Eu at 2.26 Å, 2 La at 2.66 Å, 2 Ba at 2.92 Å
O ×16; neighbours 1 Zn at 1.94 Å, 1 La at 2.33 Å, 2 Eu at 2.61 Å, 2 Ba at 2.93 Å
O ×8; neighbours 2 La at 2.48 Å, 2 Eu at 2.52 Å, 2 Ba at 2.87 Å
Volume 131.1 Å³ per formula unit, formation energy -634 kcal/mol

---

### Ba2MgEuSbO6
Space group P1 (No. 1), 11 atoms in the conventional cell
Cell: a = 5.892 Å, b = 6.598 Å, c = 6.808 Å, α = 62.56 °, β = 70.06 °, γ = 73.47 °
Ba ×1; neighbours 5 O at 2.53–2.79 Å
Ba ×1; neighbours 5 O at 2.58–2.73 Å
Eu ×1; neighbours 6 O at 2.27–2.42 Å
Mg ×1; neighbours 4 O at 1.90–2.11 Å
Sb ×1; neighbours 4 O at 1.98–2.18 Å
O ×1; neighbours 1 Mg at 1.90 Å, 1 Eu at 2.27 Å, 2 Ba at 2.53–2.67 Å
O ×1; neighbours 1 Sb at 2.01 Å, 1 Mg at 2.07 Å, 1 Eu at 2.41 Å, 1 Ba at 2.78 Å
O ×1; neighbours 1 Mg at 1.90 Å, 1 Eu at 2.30 Å, 2 Ba at 2.59–2.79 Å
O ×1; neighbours 1 Sb at 1.98 Å, 1 Mg at 2.11 Å, 1 Eu at 2.42 Å, 1 Ba at 2.73 Å
O ×1; neighbours 1 Sb at 2.10 Å, 1 Eu at 2.30 Å, 2 Ba at 2.58–2.67 Å
O ×1; neighbours 1 Sb at 2.18 Å, 1 Eu at 2.29 Å, 2 Ba at 2.54–2.66 Å
Volume 218.2 Å³ per formula unit, formation energy -675 kcal/mol

---

### BaEu2Mn2O7
Space group C2 (No. 5), 48 atoms in the conventional cell
Cell: a = 5.528 Å, b = 19.990 Å, c = 5.494 Å, β = 90.05 °
Ba ×4; neighbours 12 O at 2.68–3.12 Å
Eu ×4; neighbours 9 O at 2.25–3.27 Å
Eu ×4; neighbours 9 O at 2.20–3.20 Å
Mn ×4; neighbours 6 O at 1.94–2.11 Å
Mn ×4; neighbours 6 O at 1.95–2.25 Å
O ×2; neighbours 2 Mn at 1.96 Å, 2 Eu at 2.45 Å, 2 Ba at 2.76 Å
O ×2; neighbours 2 Mn at 1.97 Å, 2 Eu at 2.46 Å, 2 Ba at 2.78 Å
O ×4; neighbours 5 Eu at 2.20–3.27 Å, 1 Mn at 2.25 Å
O ×4; neighbours 1 Mn at 2.11 Å, 5 Eu at 2.25–3.20 Å
O ×2; neighbours 2 Mn at 1.95 Å, 2 Eu at 2.43 Å, 2 Ba at 3.01 Å
O ×2; neighbours 2 Mn at 1.95 Å, 2 Eu at 2.40 Å, 2 Ba at 2.99 Å
O ×4; neighbours 2 Mn at 1.94–2.13 Å, 4 Ba at 2.68–2.85 Å
O ×2; neighbours 2 Mn at 1.96 Å, 2 Eu at 2.44 Å, 2 Ba at 2.87 Å
O ×2; neighbours 2 Mn at 1.97 Å, 2 Eu at 2.42 Å, 2 Ba at 3.10 Å
O ×2; neighbours 2 Mn at 1.96 Å, 2 Eu at 2.47 Å, 2 Ba at 2.90 Å
O ×2; neighbours 2 Mn at 1.96 Å, 2 Eu at 2.47 Å, 2 Ba at 3.12 Å
Volume 151.8 Å³ per formula unit, formation energy -789 kcal/mol

---

### NaBaEuSeO6
Space group F-43m (No. 216), 40 atoms in the conventional cell
Cell: a = 8.083 Å
Ba ×4; neighbours 12 O at 2.87 Å
Na ×4; neighbours 12 O at 2.87 Å
Eu ×4; neighbours 6 O at 2.25 Å
Se ×4; neighbours 6 O at 1.79 Å
O ×24; neighbours 1 Se at 1.79 Å, 1 Eu at 2.25 Å, 2 Na at 2.87 Å, 2 Ba at 2.87 Å
Volume 132.0 Å³ per formula unit, formation energy -504 kcal/mol